## RCd2P2, R = Ca, Sr and Ba, space group P-3m1 (No. 164) (calculated, from a machine-learned potential, ±0.05 eV/atom)

| compound | a (Å) | c (Å) | formation energy (eV/atom) |
| --- | --- | --- | --- |
| CaCd2P2 | 4.261 | 6.989 | −0.668 |
| SrCd2P2 | 4.324 | 7.219 | −0.711 |
| BaCd2P2 | 4.385 | 7.512 | −0.721 |

* * *

## BaE2FeS5, E = Ce, Pr, Nd and Sm, space group I4/mcm (No. 140) (±0.7 kcal/mol per atom)

compound,a (Å),c (Å),E–S distance (Å),formation energy from the elements (kcal/mol)
BaCe2FeS5,7.836,13.574,2.78,-427
BaPr2FeS5,7.796,13.559,2.76,-422
BaNd2FeS5,7.763,13.536,2.75,-421
BaSm2FeS5,7.714,13.482,2.73,-416